## Relaxed crystal structure (computed, machine-learned potential, ±0.7 kcal/mol per atom)

### ZnSnF4
Space group P-1 (No. 2), 12 atoms in the conventional cell
Cell: a = 4.988 Å, b = 5.419 Å, c = 6.615 Å, α = 72.64 °, β = 70.32 °, γ = 89.50 °
Zn ×1 at 0.5000 0.5000 0.5000; neighbours 6 F at 2.01–2.05 Å
Zn ×1 at 0.0000 0.0000 0.5000; neighbours 6 F at 1.98–2.08 Å
Sn ×2 at 0.7346 0.2359 0.0527; neighbours 6 F at 2.09–2.60 Å
F ×2 at 0.3203 0.0462 0.1893; neighbours 1 Zn at 2.08 Å, 2 Sn at 2.09–2.60 Å
F ×2 at 0.1473 0.6684 0.6225; neighbours 2 Zn at 1.98–2.01 Å, 1 Sn at 2.60 Å
F ×2 at 0.2613 0.1517 0.6221; neighbours 2 Zn at 2.03 Å, 1 Sn at 2.52 Å
F ×2 at 0.4812 0.5278 0.1887; neighbours 1 Zn at 2.05 Å, 2 Sn at 2.23–2.29 Å
Volume 79.9 Å³ per formula unit, formation energy -345 kcal/mol

## Relaxed crystal structure (±4 kJ/mol per atom)

K2USO7F2
Space group P2_1/c (No. 14), 52 atoms in the conventional cell
Cell: a = 9.363 Å, b = 8.192 Å, c = 11.033 Å, β = 104.55 °
K ×4; neighbours 9 O at 2.58–3.09 Å, 1 F at 2.81 Å
K ×4; neighbours 6 O at 2.63–3.31 Å, 3 F at 2.69–2.85 Å
U ×4; neighbours 4 O at 1.79–2.37 Å, 3 F at 2.23–2.36 Å
S ×4; neighbours 4 O at 1.45–1.50 Å
O ×4; neighbours 1 U at 1.79 Å, 2 K at 2.90–3.03 Å
O ×4; neighbours 1 U at 1.79 Å, 2 K at 2.89–3.15 Å
O ×4; neighbours 1 S at 1.50 Å, 1 U at 2.37 Å, 1 K at 3.09 Å
O ×4; neighbours 1 S at 1.45 Å, 3 K at 2.63–2.94 Å
O ×4; neighbours 1 S at 1.50 Å, 1 U at 2.36 Å, 2 K at 2.75–2.99 Å
O ×4; neighbours 1 S at 1.45 Å, 2 K at 2.58–2.65 Å
O ×4; neighbours 3 K at 2.89–3.31 Å
F ×4; neighbours 2 U at 2.34–2.36 Å, 1 K at 2.85 Å
F ×4; neighbours 1 U at 2.23 Å, 3 K at 2.69–2.81 Å
Volume 204.8 Å³ per formula unit, formation energy -2901 kJ/mol